## La2O3 with oxides of the alkali metals (computed, from a machine-learned potential, ±6 kJ/mol)

| element | reaction | reaction energy per formula unit formed (kJ/mol) | change in volume (%) |
| --- | --- | --- | --- |
| Li | Li2O + La2O3 -> 2 LiLaO2 | 6 | -1.3 |
| Na | Na2O + La2O3 -> 2 NaLaO2 | -29 | 6.2 |
| K | K2O + La2O3 -> 2 KLaO2 | -48 | 1.3 |
| Rb | Rb2O + La2O3 -> 2 RbLaO2 | -50 | -0.4 |
| Cs | Cs2O + La2O3 -> 2 CsLaO2 | -37 | -5.7 |

## Ta2O5 with oxides of the lanthanides (±5 kcal/mol)

| element | reaction | energy per formula unit of product (kcal/mol) |
| --- | --- | --- |
| La | La2O3 + 3 Ta2O5 ⟶ 2 LaTa3O9 | −35 |
| Ce | Ce2O3 + 3 Ta2O5 ⟶ 2 CeTa3O9 | −33 |
| Pr | Pr2O3 + 3 Ta2O5 ⟶ 2 PrTa3O9 | −30 |
| Nd | Nd2O3 + 3 Ta2O5 ⟶ 2 NdTa3O9 | −30 |
| Eu | Eu2O3 + 3 Ta2O5 ⟶ 2 EuTa3O9 | −7 |
| Gd | Gd2O3 + 3 Ta2O5 ⟶ 2 GdTa3O9 | −25 |
| Tb | Tb2O3 + 3 Ta2O5 ⟶ 2 TbTa3O9 | −9 |
| Ho | Ho2O3 + 3 Ta2O5 ⟶ 2 HoTa3O9 | −22 |
| Er | Er2O3 + 3 Ta2O5 ⟶ 2 ErTa3O9 | −21 |
| Lu | Lu2O3 + 3 Ta2O5 ⟶ 2 LuTa3O9 | −15 |

## Lu2O3 with oxides of group 5 (±2 kcal/mol)

| element | reaction | reaction energy per formula unit formed (kcal/mol) | change in volume (%) |
| --- | --- | --- | --- |
| V | V2O5 + Lu2O3 ⟶ 2 LuVO4 | -24 | -3.4 |
| Nb | Nb2O5 + Lu2O3 ⟶ 2 LuNbO4 | -19 | -7.8 |
| Ta | Ta2O5 + Lu2O3 ⟶ 2 LuTaO4 | -18 | -7.2 |

## Crystal structures (±0.7 kcal/mol per atom)

K3InI6O18
Space group P-1 (No. 2), 28 atoms in the conventional cell
Cell: a = 6.877 Å, b = 7.002 Å, c = 10.566 Å, α = 98.08 °, β = 108.83 °, γ = 102.56 °
K ×2; neighbours 8 O at 2.65–3.08 Å
K ×1; neighbours 8 O at 2.77–3.06 Å
In ×1; neighbours 6 O at 2.13–2.20 Å
I ×2; neighbours 3 O at 1.80–1.85 Å
I ×2; neighbours 3 O at 1.80–1.84 Å
I ×2; neighbours 3 O at 1.78–1.83 Å
O ×2; neighbours 1 I at 1.80 Å, 1 K at 2.77 Å
O ×2; neighbours 1 I at 1.80 Å, 2 K at 2.77–2.80 Å
O ×2; neighbours 1 I at 1.80 Å, 2 K at 2.69–3.06 Å
O ×2; neighbours 1 I at 1.83 Å, 1 In at 2.13 Å, 1 K at 3.08 Å
O ×2; neighbours 1 I at 1.85 Å, 1 In at 2.13 Å
O ×2; neighbours 1 I at 1.78 Å, 3 K at 2.65–2.77 Å
O ×2; neighbours 1 I at 1.83 Å, 1 K at 2.83 Å
O ×2; neighbours 1 I at 1.80 Å, 1 K at 2.86 Å
O ×2; neighbours 1 I at 1.84 Å, 1 In at 2.20 Å, 1 K at 2.94 Å
Volume 457.6 Å³ per formula unit, formation energy −573 kcal/mol

---

Li4NiCr3O8
Space group P2/m (No. 10), 16 atoms in the conventional cell
Cell: a = 5.020 Å, b = 5.727 Å, c = 5.046 Å, β = 109.85 °
Li ×1; neighbours 6 O at 2.06–2.10 Å
Li ×1; neighbours 6 O at 2.12–2.14 Å
Li ×2; neighbours 6 O at 2.06–2.14 Å
Cr ×2; neighbours 6 O at 1.96–1.99 Å
Cr ×1; neighbours 6 O at 1.97–2.00 Å
Ni ×1; neighbours 6 O at 1.94–2.06 Å
O ×2; neighbours 2 Cr at 1.96 Å, 3 Li at 2.06 Å, 1 Ni at 2.06 Å
O ×2; neighbours 3 Cr at 1.99 Å, 3 Li at 2.12 Å
O ×4; neighbours 1 Ni at 1.94 Å, 2 Cr at 1.97 Å, 3 Li at 2.10–2.14 Å
Volume 136.5 Å³ per formula unit, formation energy −810 kcal/mol

---

KNa7V7MoO20
Space group P1 (No. 1), 144 atoms in the conventional cell
Cell: a = 10.735 Å, b = 11.041 Å, c = 16.285 Å, α = 109.80 °, β = 108.87 °, γ = 90.04 °
K: neighbours 10 O at 2.49–3.48 Å
Na: neighbours 8 to 9 O at 2.25–3.04 Å
V: neighbours 4 to 6 O at 1.71–2.16 Å
Mo: neighbours 6 O at 1.88–2.13 Å
O: neighbours 0 to 2 V at 1.71–2.16 Å, 1 to 4 Na at 2.25–3.04 Å, 0 to 2 Mo at 1.88–2.13 Å, 0 to 3 K at 2.49–3.48 Å
Volume 426.3 Å³ per formula unit, formation energy −1904 kcal/mol

## Crystal structures (±0.05 eV per atom)

### Mo6H10N2Cl14O
Space group Cc (No. 9), 132 atoms in the conventional cell
Cell: a = 18.960 Å, b = 14.867 Å, c = 9.101 Å, β = 115.88 °
Mo ×4 at 0.6996 0.6417 0.4544; neighbours 5 Cl at 2.43–2.47 Å, 4 Mo at 2.59 Å
Mo ×4 at 0.3025 0.3576 0.5596; neighbours 5 Cl at 2.43–2.47 Å, 4 Mo at 2.59 Å
Mo ×4 at 0.8354 0.6945 0.6722; neighbours 5 Cl at 2.44–2.48 Å, 4 Mo at 2.59 Å
Mo ×4 at 0.1668 0.3045 0.3417; neighbours 5 Cl at 2.45–2.47 Å, 4 Mo at 2.59 Å
Mo ×4 at 0.2082 0.2732 0.6494; neighbours 5 Cl at 2.45–2.47 Å, 4 Mo at 2.59 Å
Mo ×4 at 0.7939 0.7262 0.3637; neighbours 5 Cl at 2.45–2.47 Å, 4 Mo at 2.60 Å
H ×4 at 0.0051 0.4960 0.2156; neighbours 1 N at 1.02 Å
H ×4 at 0.9476 0.5861 0.1988; neighbours 1 N at 1.02 Å
H ×4 at 0.0415 0.6003 0.2376; neighbours 1 N at 1.03 Å
H ×4 at 0.0188 0.5581 0.3800; neighbours 1 N at 1.02 Å
H ×4 at 0.9993 0.0284 0.0875; neighbours 1 N at 1.02 Å
H ×4 at 0.4521 0.4781 0.9075; neighbours 1 N at 1.03 Å
H ×4 at 0.5497 0.4785 0.9991; neighbours 1 N at 1.03 Å
H ×4 at 0.9996 0.9176 0.0831; neighbours 1 N at 1.04 Å
H ×4 at 0.0451 0.2082 0.7611; neighbours 1 O at 0.97 Å
H ×4 at 0.9554 0.2047 0.7013; neighbours 1 O at 0.97 Å
N ×4 at 0.0028 0.5595 0.2570; neighbours 4 H at 1.02 Å
N ×4 at 0.0003 0.9751 0.0187; neighbours 4 H at 1.02–1.04 Å
Cl ×4 at 0.1622 0.1770 0.1653; neighbours 3 Mo at 2.46 Å
Cl ×4 at 0.8392 0.8220 0.8484; neighbours 3 Mo at 2.46 Å
Cl ×4 at 0.7416 0.6181 0.7486; neighbours 3 Mo at 2.45 Å
Cl ×4 at 0.2602 0.3816 0.2654; neighbours 3 Mo at 2.45 Å
Cl ×4 at 0.8226 0.5725 0.4778; neighbours 3 Mo at 2.47 Å
Cl ×4 at 0.1793 0.4270 0.5350; neighbours 3 Mo at 2.47 Å
Cl ×4 at 0.0818 0.2204 0.4364; neighbours 3 Mo at 2.46 Å
Cl ×4 at 0.9201 0.7795 0.5767; neighbours 3 Mo at 2.46–2.48 Å
Cl ×4 at 0.6294 0.4991 0.3853; neighbours 1 Mo at 2.43 Å
Cl ×4 at 0.3729 0.4998 0.6382; neighbours 1 Mo at 2.43 Å
Cl ×4 at 0.9449 0.6172 0.8891; neighbours 1 Mo at 2.44 Å
Cl ×4 at 0.0546 0.3809 0.1253; neighbours 1 Mo at 2.46 Å
Cl ×4 at 0.8527 0.6940 0.1773; neighbours 1 Mo at 2.45 Å
Cl ×4 at 0.1495 0.3066 0.8353; neighbours 1 Mo at 2.45 Å
O ×4 at 0.0004 0.1681 0.7173; neighbours 2 H at 0.97 Å
Volume 577.0 Å³ per formula unit, formation energy -30.89 eV per formula unit

---

### V2OF5
Space group P1 (No. 1), 32 atoms in the conventional cell
Cell: a = 5.091 Å, b = 5.304 Å, c = 16.895 Å, α = 83.40 °, β = 81.86 °, γ = 61.60 °
V ×1 at 0.3711 0.4016 0.8777; neighbours 1 O at 1.62 Å, 5 F at 1.91–2.03 Å
V ×1 at 0.8788 0.8734 0.3776; neighbours 5 F at 1.91–1.94 Å, 1 O at 1.99 Å
V ×1 at 0.7294 0.7690 0.7430; neighbours 1 O at 1.62 Å, 5 F at 1.91–2.02 Å
V ×1 at 0.2451 0.2528 0.2497; neighbours 5 F at 1.90–1.95 Å, 1 O at 1.99 Å
V ×1 at 0.1228 0.1289 0.6257; neighbours 5 F at 1.90–1.95 Å, 1 O at 1.99 Å
V ×1 at 0.6546 0.6078 0.1259; neighbours 1 O at 1.62 Å, 5 F at 1.90–2.04 Å
V ×1 at 0.0054 0.9963 0.9985; neighbours 5 F at 1.89–1.98 Å, 1 O at 1.99 Å
V ×1 at 0.4849 0.5112 0.4938; neighbours 1 O at 1.63 Å, 5 F at 1.94–1.98 Å
O ×1 at 0.2882 0.6675 0.9322; neighbours 2 V at 1.62–1.99 Å
O ×1 at 0.2775 0.6550 0.4195; neighbours 2 V at 1.63–1.99 Å
O ×1 at 0.5183 0.9162 0.6701; neighbours 2 V at 1.62–1.99 Å
O ×1 at 0.9753 0.4288 0.1629; neighbours 2 V at 1.62–1.99 Å
F ×1 at 0.7719 0.1543 0.9105; neighbours 2 V at 1.90–1.95 Å
F ×1 at 0.8052 0.1855 0.4386; neighbours 2 V at 1.91–1.94 Å
F ×1 at 0.4758 0.0488 0.8186; neighbours 2 V at 1.91–2.03 Å
F ×1 at 0.9701 0.9667 0.7153; neighbours 2 V at 1.91–1.94 Å
F ×1 at 0.4428 0.4777 0.2130; neighbours 2 V at 1.90–1.96 Å
F ×1 at 0.2146 0.2092 0.9628; neighbours 2 V at 1.89–1.96 Å
F ×1 at 0.9980 0.5697 0.8317; neighbours 2 V at 1.91–2.02 Å
F ×1 at 0.4821 0.0906 0.3406; neighbours 2 V at 1.94 Å
F ×1 at 0.2957 0.2747 0.5358; neighbours 2 V at 1.92–1.94 Å
F ×1 at 0.0437 0.4460 0.6842; neighbours 2 V at 1.90–1.95 Å
F ×1 at 0.9547 0.5625 0.3147; neighbours 2 V at 1.92 Å
F ×1 at 0.7244 0.7105 0.4670; neighbours 2 V at 1.91–1.94 Å
F ×1 at 0.7822 0.7877 0.0343; neighbours 2 V at 1.92 Å
F ×1 at 0.7284 0.3410 0.5859; neighbours 2 V at 1.95–1.98 Å
F ×1 at 0.5519 0.5210 0.7837; neighbours 2 V at 1.92–1.94 Å
F ×1 at 0.0337 0.0364 0.2872; neighbours 2 V at 1.92 Å
F ×1 at 0.5279 0.9492 0.1852; neighbours 2 V at 1.90–1.95 Å
F ×1 at 0.6952 0.3184 0.0609; neighbours 2 V at 1.90–1.98 Å
F ×1 at 0.2125 0.8062 0.5659; neighbours 2 V at 1.92–1.94 Å
F ×1 at 0.2379 0.8353 0.0873; neighbours 2 V at 1.90–2.04 Å
Volume 99.2 Å³ per formula unit, formation energy -24.10 eV per formula unit

## Gd2O3 with oxides of the 3d metals (±1.9 kcal/mol)

element,reaction,reaction energy per formula unit formed (kcal/mol)
Sc,Sc2O3 + Gd2O3 -> 2 GdScO3,-2
Cr,Cr2O3 + Gd2O3 -> 2 GdCrO3,-11
Fe,Fe2O3 + Gd2O3 -> 2 GdFeO3,-8

## Rb2O with oxides of group 13 (±11 kJ/mol)

| element | reaction | reaction energy per formula unit formed (kJ/mol) | change in volume (%) |
| --- | --- | --- | --- |
| Al | Al2O3 + 3 Rb2O -> 2 Rb3AlO3 | -167 | -0.5 |
| Ga | Ga2O3 + 3 Rb2O -> 2 Rb3GaO3 | -199 | -1.2 |
| In | In2O3 + 3 Rb2O -> 2 Rb3InO3 | -128 | 4.8 |
| Tl | Tl2O3 + 3 Rb2O -> 2 Rb3TlO3 | -173 | 4.8 |

## Crystal structures (±3 kJ/mol per atom)

Na2OsO8
Space group P2_1 (No. 4), 22 atoms in the conventional cell
Cell: a = 5.458 Å, b = 9.258 Å, c = 6.427 Å, β = 90.86 °
Na ×2 at 0.6751 0.5837 0.6819; neighbours 6 O at 2.39–2.58 Å
Na ×2 at 0.3735 0.5380 0.1760; neighbours 6 O at 2.25–2.77 Å
Os ×2 at 0.1711 0.8259 0.8034; neighbours 5 O at 1.74–2.01 Å
O ×2 at 0.2589 0.2388 0.7518; neighbours 1 O at 1.21 Å, 1 Na at 2.77 Å
O ×2 at 0.2884 0.6324 0.4895; neighbours 1 O at 1.34 Å, 2 Na at 2.25–2.47 Å
O ×2 at 0.8527 0.8241 0.8184; neighbours 1 Os at 1.74 Å, 2 Na at 2.33–2.58 Å
O ×2 at 0.0864 0.6832 0.5785; neighbours 1 O at 1.34 Å, 1 Os at 2.01 Å, 1 Na at 2.52 Å
O ×2 at 0.3621 0.6885 0.9020; neighbours 1 Os at 1.76 Å, 2 Na at 2.25–2.44 Å
O ×2 at 0.2300 0.9537 0.0064; neighbours 1 Os at 1.79 Å, 2 Na at 2.39–2.60 Å
O ×2 at 0.7498 0.8682 0.2690; neighbours 1 O at 1.21 Å
O ×2 at 0.3295 0.9215 0.6109; neighbours 1 Os at 1.76 Å, 2 Na at 2.37–2.41 Å
Volume 162.3 Å³ per formula unit, formation energy -941 kJ/mol

Sr3CaCo2S2O5
Space group I-4m2 (No. 119), 26 atoms in the conventional cell
Cell: a = 3.868 Å, c = 28.476 Å
Sr ×2 at 0.5000 0.0000 0.2500; neighbours 12 O at 2.74–2.87 Å
Sr ×4 at 0.5000 0.0000 0.3805; neighbours 4 O at 2.50 Å, 4 S at 3.13 Å
Ca ×2 at 0.0000 0.0000 0.5000; neighbours 4 S at 2.70 Å
Co ×4 at 0.0000 0.5000 0.3157; neighbours 5 O at 1.87–1.95 Å
S ×4 at 0.0000 0.5000 0.4339; neighbours 2 Ca at 2.70 Å, 4 Sr at 3.13 Å
O ×4 at 0.5000 0.5000 0.3245; neighbours 2 Co at 1.95 Å, 4 Sr at 2.51–2.87 Å
O ×4 at 0.0000 0.0000 0.3246; neighbours 2 Co at 1.95 Å, 4 Sr at 2.50–2.87 Å
O ×2 at 0.5000 0.0000 0.7500; neighbours 2 Co at 1.87 Å, 4 Sr at 2.74 Å
Volume 213.1 Å³ per formula unit, formation energy -2673 kJ/mol

## Sb2O3 with oxides of the alkali metals (±0.07 eV)

element: Li, Na, K, Rb, Cs
reaction: Li2O + Sb2O3 -> 2 LiSbO2, Na2O + Sb2O3 -> 2 NaSbO2, K2O + Sb2O3 -> 2 KSbO2, Rb2O + Sb2O3 -> 2 RbSbO2, Cs2O + Sb2O3 -> 2 CsSbO2
reaction energy per formula unit formed (eV): -0.45, -0.91, -1.35, -1.43, -1.37
change in volume (%): 8.9, -4.8, -2.2, 0.8, 2.0

## Crystal structures (±0.03 eV/atom)

Co3OF5
Space group P2_1 (No. 4), 18 atoms in the conventional cell
Cell: a = 5.587 Å, b = 4.624 Å, c = 7.775 Å, β = 92.28 °
Co ×2 at 0.2526 0.0152 0.4912; neighbours 5 F at 1.98–2.09 Å, 1 O at 2.00 Å
Co ×2 at 0.9219 0.0067 0.1688; neighbours 1 O at 2.01 Å, 5 F at 2.01–2.13 Å
Co ×2 at 0.6002 0.9669 0.8272; neighbours 1 O at 1.73 Å, 5 F at 2.01–2.08 Å
O ×2 at 0.7815 0.7074 0.7384; neighbours 3 Co at 1.73–2.01 Å
F ×2 at 0.1262 0.6969 0.0640; neighbours 3 Co at 2.02 Å
F ×2 at 0.4509 0.7002 0.3933; neighbours 3 Co at 2.00–2.04 Å
F ×2 at 0.2879 0.8107 0.7305; neighbours 3 Co at 2.01–2.09 Å
F ×2 at 0.9529 0.8043 0.3982; neighbours 3 Co at 1.98–2.04 Å
F ×2 at 0.6079 0.7919 0.0699; neighbours 3 Co at 2.05–2.13 Å
Volume 100.4 Å³ per formula unit, formation energy -2.042 eV/atom

---

MnSi2O6
Space group Pbca (No. 61), 72 atoms in the conventional cell
Cell: a = 5.215 Å, b = 17.435 Å, c = 8.423 Å
Mn ×8 at 0.1043 0.1259 0.6568; neighbours 6 O at 1.80–1.99 Å
Si ×8 at 0.4428 0.2233 0.1592; neighbours 4 O at 1.60–1.67 Å
Si ×8 at 0.2914 0.5262 0.3396; neighbours 4 O at 1.59–1.67 Å
O ×8 at 0.0314 0.6952 0.9781; neighbours 1 Si at 1.61 Å, 1 Mn at 1.80 Å
O ×8 at 0.7732 0.9446 0.4800; neighbours 1 Si at 1.61 Å, 1 Mn at 1.80 Å
O ×8 at 0.2901 0.0691 0.8259; neighbours 1 Si at 1.67 Å, 2 Mn at 1.92–1.99 Å
O ×8 at 0.5481 0.9442 0.7570; neighbours 2 Si at 1.59 Å
O ×8 at 0.0728 0.8187 0.1701; neighbours 1 Si at 1.67 Å, 2 Mn at 1.95–1.98 Å
O ×8 at 0.3161 0.6941 0.2406; neighbours 2 Si at 1.60 Å
Volume 95.7 Å³ per formula unit, formation energy -2.618 eV/atom